## Crystal structures (computed, ±0.03 eV/atom)

### Ba3YRuPtO9
Space group P-3m1 (No. 164), 30 atoms in the conventional cell
Cell: a = 5.859 Å, c = 14.682 Å
Ba ×2 at 0.3333 0.6667 0.5859; neighbours 12 O at 2.93–3.09 Å
Ba ×2 at 0.6667 0.3333 0.1015; neighbours 12 O at 2.79–3.19 Å
Ba ×2 at 0.0000 0.0000 0.2576; neighbours 12 O at 2.89–3.08 Å
Y ×1 at 0.0000 0.0000 0.5000; neighbours 6 O at 2.18 Å
Y ×1 at 0.0000 0.0000 0.0000; neighbours 6 O at 2.19 Å
Ru ×2 at 0.6667 0.3333 0.8431; neighbours 6 O at 1.90–2.01 Å, 1 Pt at 2.64 Å
Pt ×2 at 0.3333 0.6667 0.3367; neighbours 6 O at 1.97–2.05 Å, 1 Ru at 2.64 Å
O ×6 at 0.1760 0.8240 0.0864; neighbours 1 Ru at 1.90 Å, 1 Y at 2.19 Å, 4 Ba at 2.94–3.19 Å
O ×6 at 0.8259 0.1741 0.5865; neighbours 1 Pt at 1.97 Å, 1 Y at 2.18 Å, 4 Ba at 2.89–3.00 Å
O ×6 at 0.4855 0.5145 0.2448; neighbours 1 Ru at 2.01 Å, 1 Pt at 2.05 Å, 4 Ba at 2.79–3.09 Å
Volume 218.3 Å³ per formula unit, formation energy -2.406 eV/atom

### AlBi2Te2BrCl4
Space group C2/c (No. 15), 80 atoms in the conventional cell
Cell: a = 21.215 Å, b = 8.506 Å, c = 13.164 Å, β = 99.18 °
Al ×8 at 0.2665 0.8758 0.8254; neighbours 4 Cl at 2.13–2.15 Å
Bi ×8 at 0.4333 0.1223 0.8878; neighbours 3 Te at 2.95–2.97 Å, 2 Br at 3.24–3.27 Å, 1 Cl at 3.24 Å
Bi ×8 at 0.0617 0.8730 0.1121; neighbours 3 Te at 2.97 Å, 1 Cl at 3.17 Å, 2 Br at 3.20–3.22 Å
Te ×8 at 0.0726 0.6266 0.9558; neighbours 3 Bi at 2.95–2.97 Å
Te ×8 at 0.4215 0.3763 0.0389; neighbours 3 Bi at 2.97 Å
Br ×4 at 0.0000 0.1253 0.2500; neighbours 4 Bi at 3.22–3.27 Å
Br ×4 at 0.5000 0.1247 0.2500; neighbours 4 Bi at 3.20–3.24 Å
Cl ×8 at 0.2858 0.0809 0.9201; neighbours 1 Al at 2.14 Å, 1 Bi at 3.24 Å
Cl ×8 at 0.2923 0.6626 0.9100; neighbours 1 Al at 2.15 Å, 1 Bi at 3.17 Å
Cl ×8 at 0.3292 0.8855 0.7140; neighbours 1 Al at 2.13 Å
Cl ×8 at 0.1665 0.8696 0.7687; neighbours 1 Al at 2.14 Å
Volume 293.1 Å³ per formula unit, formation energy -1.050 eV/atom

### Tl3PS4
Space group Pnma (No. 62), 32 atoms in the conventional cell
Cell: a = 8.733 Å, b = 10.724 Å, c = 8.962 Å
Tl ×4 at 0.3868 0.7500 0.1122; neighbours 5 S at 3.00–3.46 Å
Tl ×8 at 0.4406 0.0485 0.3025; neighbours 7 S at 3.04–3.46 Å
P ×4 at 0.2783 0.7500 0.5282; neighbours 4 S at 2.04–2.06 Å
S ×4 at 0.2999 0.7500 0.7576; neighbours 1 P at 2.06 Å, 5 Tl at 3.04–3.27 Å
S ×4 at 0.4939 0.7500 0.4400; neighbours 1 P at 2.04 Å, 6 Tl at 3.08–3.46 Å
S ×8 at 0.8391 0.4060 0.5343; neighbours 1 P at 2.04 Å, 4 Tl at 3.00–3.44 Å
Volume 209.8 Å³ per formula unit, formation energy -0.436 eV/atom

### VF5
Space group P2_1/c (No. 14), 24 atoms in the conventional cell
Cell: a = 4.898 Å, b = 9.058 Å, c = 9.095 Å, β = 119.11 °
V ×4 at 0.4958 0.1234 0.3749; neighbours 6 F at 1.69–2.01 Å
F ×4 at 0.5386 0.7583 0.4859; neighbours 1 V at 1.73 Å
F ×4 at 0.2129 0.7201 0.1283; neighbours 1 V at 1.69 Å
F ×4 at 0.8324 0.8138 0.7940; neighbours 1 V at 1.69 Å
F ×4 at 0.7733 0.0128 0.5761; neighbours 2 V at 1.94–2.01 Å
F ×4 at 0.4654 0.4739 0.2314; neighbours 1 V at 1.73 Å
Volume 88.1 Å³ per formula unit, formation energy -2.587 eV/atom

### Ba3Er2P4S16
Space group Pbcn (No. 60), 100 atoms in the conventional cell
Cell: a = 18.989 Å, b = 10.207 Å, c = 12.542 Å
Ba ×4 at 0.5000 0.8830 0.2500; neighbours 8 S at 3.24–3.37 Å
Ba ×8 at 0.7731 0.2885 0.8885; neighbours 9 S at 3.21–3.51 Å
Er ×8 at 0.9263 0.8719 0.1123; neighbours 8 S at 2.72–2.99 Å
P ×8 at 0.6028 0.5057 0.3595; neighbours 4 S at 2.00–2.05 Å
P ×8 at 0.3691 0.9385 0.9527; neighbours 4 S at 2.01–2.07 Å
S ×8 at 0.6525 0.5671 0.2285; neighbours 1 P at 2.00 Å, 1 Er at 2.89 Å, 1 Ba at 3.38 Å
S ×8 at 0.8531 0.5696 0.8850; neighbours 1 P at 2.06 Å, 3 Ba at 3.25–3.30 Å
S ×8 at 0.3315 0.5047 0.5141; neighbours 1 P at 2.02 Å, 1 Er at 2.76 Å, 2 Ba at 3.21–3.33 Å
S ×8 at 0.9845 0.8871 0.9010; neighbours 1 P at 2.05 Å, 2 Er at 2.88–2.99 Å, 1 Ba at 3.36 Å
S ×8 at 0.8076 0.2921 0.6134; neighbours 1 P at 2.07 Å, 1 Er at 2.81 Å, 2 Ba at 3.31–3.51 Å
S ×8 at 0.4314 0.6803 0.6702; neighbours 1 P at 2.04 Å, 2 Er at 2.78–2.85 Å, 1 Ba at 3.29 Å
S ×8 at 0.6493 0.8811 0.1047; neighbours 1 P at 2.01 Å, 2 Ba at 3.23–3.37 Å
S ×8 at 0.9689 0.3798 0.5843; neighbours 1 P at 2.04 Å, 1 Er at 2.72 Å, 1 Ba at 3.24 Å
Volume 607.7 Å³ per formula unit, formation energy -1.401 eV/atom

### BaHfF6
Space group Cmme (No. 67), 32 atoms in the conventional cell
Cell: a = 7.540 Å, b = 11.413 Å, c = 5.434 Å
Ba ×4 at 0.5000 0.7500 0.9380; neighbours 10 F at 2.60–2.90 Å
Hf ×4 at 0.7500 0.5000 0.5000; neighbours 8 F at 2.02–2.20 Å
F ×16 at 0.8075 0.6262 0.7485; neighbours 1 Hf at 2.02 Å, 2 Ba at 2.65–2.90 Å
F ×8 at 0.5000 0.5659 0.6563; neighbours 2 Hf at 2.20 Å, 1 Ba at 2.60 Å
Volume 116.9 Å³ per formula unit, formation energy -4.152 eV/atom